Relaxed crystal structures (calculated, ±0.05 eV/atom)

### Hg2C2N2O
Space group Pnma (No. 62), 28 atoms in the conventional cell
Cell: a = 18.860 Å, b = 3.847 Å, c = 7.040 Å
Hg ×4 at 0.8465 0.7500 0.6232
Hg ×4 at 0.9774 0.2500 0.2990
C ×4 at 0.5757 0.7500 0.5496
C ×4 at 0.2470 0.2500 0.2388
N ×4 at 0.7014 0.7500 0.8511
N ×4 at 0.3997 0.2500 0.6017
O ×4 at 0.5578 0.2500 0.0003
Volume 127.7 Å³ per formula unit, formation energy 0.240 eV/atom

### Ba5Sn2S8
Space group Cmce (No. 64), 120 atoms in the conventional cell
Cell: a = 23.623 Å, b = 11.813 Å, c = 11.909 Å
Ba ×16 at 0.0950 0.0045 0.6652
Ba ×16 at 0.0971 0.3367 0.4960
Ba ×8 at 0.2500 0.2473 0.2500
Sn ×8 at 0.0000 0.7429 0.2542
Sn ×8 at 0.2500 0.5000 0.0000
S ×8 at 0.5000 0.0440 0.3534
S ×16 at 0.1867 0.5045 0.6524
S ×16 at 0.1863 0.3473 0.9986
S ×16 at 0.3852 0.2438 0.2523
S ×8 at 0.0000 0.6544 0.0485
Volume 415.4 Å³ per formula unit, formation energy -1.810 eV/atom

### K8Ti5P2O8F22
Space group P2_1/c (No. 14), 180 atoms in the conventional cell
Cell: a = 10.167 Å, b = 10.749 Å, c = 25.137 Å, β = 105.48 °
K ×4 at 0.5120 0.0949 0.3024
K ×4 at 0.9591 0.9524 0.3021
K ×4 at 0.3488 0.2612 0.1466
K ×4 at 0.7643 0.2781 0.7198
K ×4 at 0.7969 0.9207 0.5066
K ×4 at 0.1218 0.3126 0.3483
K ×4 at 0.9421 0.2036 0.0588
K ×4 at 0.5102 0.2466 0.4493
Ti ×4 at 0.7451 0.5698 0.4977
Ti ×4 at 0.5678 0.9231 0.1835
Ti ×4 at 0.3627 0.6170 0.9059
Ti ×4 at 0.1019 0.0854 0.1961
Ti ×4 at 0.1486 0.6245 0.1018
P ×4 at 0.2396 0.9141 0.1152
P ×4 at 0.4135 0.5854 0.4264
O ×4 at 0.4490 0.3949 0.5315
O ×4 at 0.6955 0.0600 0.0431
O ×4 at 0.6226 0.1197 0.8448
O ×4 at 0.1767 0.0248 0.1372
O ×4 at 0.8561 0.3020 0.3906
O ×4 at 0.3762 0.7029 0.3917
O ×4 at 0.5773 0.9749 0.1106
O ×4 at 0.2619 0.9457 0.0590
F ×4 at 0.5597 0.8688 0.2523
F ×4 at 0.9699 0.6537 0.2486
F ×4 at 0.6187 0.7686 0.1629
F ×4 at 0.4271 0.5971 0.8435
F ×4 at 0.2065 0.3076 0.5463
F ×4 at 0.0735 0.9353 0.8483
F ×4 at 0.2582 0.3052 0.4510
F ×4 at 0.5386 0.6204 0.9512
F ×4 at 0.9264 0.3703 0.9741
F ×4 at 0.8141 0.1294 0.6399
F ×4 at 0.3249 0.6295 0.0947
F ×4 at 0.9214 0.9621 0.0325
F ×4 at 0.7058 0.1508 0.5339
F ×4 at 0.9056 0.4246 0.2758
F ×4 at 0.2192 0.8873 0.6794
F ×4 at 0.8969 0.7424 0.3357
F ×4 at 0.0263 0.3876 0.8883
F ×4 at 0.8420 0.5489 0.9012
F ×4 at 0.5282 0.4128 0.6991
F ×4 at 0.7251 0.8882 0.7612
F ×4 at 0.3474 0.4493 0.9155
F ×4 at 0.2479 0.0390 0.7870
Volume 661.9 Å³ per formula unit, formation energy -3.291 eV/atom

### ReNS8O2
Space group P1 (No. 1), 24 atoms in the conventional cell
Cell: a = 6.654 Å, b = 8.203 Å, c = 9.640 Å, α = 91.39 °, β = 97.97 °, γ = 98.12 °
Re ×1 at 0.0682 0.1130 0.1185
Re ×1 at 0.9171 0.8870 0.8774
S ×1 at 0.1762 0.2842 0.7765
S ×1 at 0.8267 0.7181 0.2274
S ×1 at 0.4031 0.4472 0.3319
S ×1 at 0.5799 0.5623 0.6815
S ×1 at 0.0963 0.0379 0.7255
S ×1 at 0.9267 0.9562 0.2804
S ×1 at 0.4076 0.2560 0.1920
S ×1 at 0.5912 0.7926 0.7725
S ×1 at 0.2293 0.9149 0.0369
S ×1 at 0.7671 0.0872 0.9606
S ×1 at 0.9307 0.3187 0.2539
S ×1 at 0.0593 0.6672 0.7602
S ×1 at 0.1512 0.3630 0.4253
S ×1 at 0.8426 0.5929 0.5903
S ×1 at 0.1786 0.3403 0.9790
S ×1 at 0.8730 0.6524 0.0335
N ×1 at 0.4138 0.8324 0.0618
N ×1 at 0.5918 0.1799 0.9324
O ×1 at 0.4266 0.8599 0.3932
O ×1 at 0.5508 0.1650 0.5952
O ×1 at 0.2999 0.8060 0.4653
O ×1 at 0.6920 0.1654 0.5287
Volume 257.7 Å³ per formula unit, formation energy 0.252 eV/atom

### K3Sb
Space group Fm-3m (No. 225), 16 atoms in the conventional cell
Cell: a = 8.367 Å
K ×4 at 0.0000 0.0000 0.0000
K ×8 at 0.2500 0.7500 0.2500
Sb ×4 at 0.0000 0.5000 0.0000
Volume 146.4 Å³ per formula unit, formation energy -0.485 eV/atom

### AuHO2
Space group P-1 (No. 2), 8 atoms in the conventional cell
Cell: a = 3.978 Å, b = 4.594 Å, c = 5.365 Å, α = 91.29 °, β = 90.94 °, γ = 111.40 °
H ×2 at 0.9066 0.9491 0.2477
Au ×1 at 0.0000 0.5000 0.0000
Au ×1 at 0.5000 0.5000 0.5000
O ×2 at 0.2582 0.2829 0.8006
O ×2 at 0.9418 0.7248 0.7026
Volume 45.6 Å³ per formula unit, formation energy -0.419 eV/atom